# Relaxed crystal structures (computed, machine-learned potential, ±0.03 eV/atom)

NaIO4
Space group P1 (No. 1), 12 atoms in the conventional cell
Cell: a = 3.830 Å, b = 6.793 Å, c = 8.751 Å, α = 68.78 °, β = 89.95 °, γ = 75.84 °
Na ×1 at 0.1669 0.2443 0.0893; neighbours 7 O at 2.28–2.98 Å
Na ×1 at 0.4410 0.7422 0.9325; neighbours 6 O at 2.33–2.71 Å
I ×1 at 0.0649 0.6565 0.2820; neighbours 3 O at 1.80 Å
I ×1 at 0.7011 0.3330 0.7309; neighbours 3 O at 1.80 Å
O ×1 at 0.9972 0.5950 0.1014; neighbours 1 I at 1.81 Å, 3 Na at 2.35–2.41 Å
O ×1 at 0.6037 0.3787 0.9200; neighbours 1 I at 1.81 Å, 3 Na at 2.36–2.44 Å
O ×1 at 0.2843 0.8720 0.1886; neighbours 1 I at 1.80 Å, 2 Na at 2.28–2.71 Å
O ×1 at 0.0956 0.1035 0.8076; neighbours 1 I at 1.80 Å, 2 Na at 2.33–2.98 Å
O ×1 at 0.4592 0.4384 0.3891; neighbours 1 I at 1.80 Å
O ×1 at 0.9145 0.5503 0.6337; neighbours 1 I at 1.80 Å
O ×1 at 0.6812 0.1861 0.2772; neighbours 2 Na at 2.43–2.49 Å
O ×1 at 0.6630 0.9001 0.6476; neighbours 1 Na at 2.57 Å
Volume 102.4 Å³ per formula unit, formation energy -0.354 eV/atom

NaIO2
Space group Cm (No. 8), 8 atoms in the conventional cell
Cell: a = 6.772 Å, b = 6.056 Å, c = 3.635 Å, β = 113.86 °
Na ×2 at 0.0623 0.5000 0.4040; neighbours 6 O at 2.51–2.68 Å
I ×2 at 0.5306 0.5000 0.0402; neighbours 2 O at 1.88 Å
O ×4 at 0.2038 0.7592 0.0278; neighbours 1 I at 1.88 Å, 3 Na at 2.51–2.68 Å
Volume 68.2 Å³ per formula unit, formation energy -0.825 eV/atom